Relaxed crystal structures (calculated, ±3 kJ/mol per atom)

PdAu2N4Cl8
Space group P-1 (No. 2), 15 atoms in the conventional cell
Cell: a = 6.527 Å, b = 6.756 Å, c = 9.165 Å, α = 97.40 °, β = 109.06 °, γ = 108.97 °
Pd ×1 at 0.5000 0.0000 0.0000; neighbours 4 Cl at 2.31 Å
Au ×2 at 0.1539 0.2998 0.1160; neighbours 4 Cl at 2.24–2.35 Å
N ×2 at 0.2024 0.9729 0.4472; neighbours 1 N at 1.10 Å
N ×2 at 0.6921 0.9765 0.4234; neighbours 1 N at 1.10 Å
Cl ×2 at 0.7788 0.1935 0.9125; neighbours 1 Pd at 2.31 Å, 1 Au at 2.35 Å
Cl ×2 at 0.2910 0.2122 0.9209; neighbours 1 Pd at 2.31 Å, 1 Au at 2.34 Å
Cl ×2 at 0.5122 0.4030 0.3098; neighbours 1 Au at 2.24 Å
Cl ×2 at 0.0208 0.3951 0.3000; neighbours 1 Au at 2.25 Å
Volume 348.5 Å³ per formula unit, formation energy -413 kJ/mol

---

MgFe4Sn7Si2O16
Space group C2/m (No. 12), 60 atoms in the conventional cell
Cell: a = 11.893 Å, b = 6.879 Å, c = 9.682 Å, β = 90.52 °
Mg ×2 at 0.5000 0.0000 0.0000; neighbours 4 O at 1.94–2.21 Å
Fe ×4 at 0.7500 0.7500 0.5000; neighbours 6 O at 2.13–2.35 Å
Fe ×2 at 0.5000 0.5000 0.0000; neighbours 6 Sn at 2.59 Å
Fe ×2 at 0.5000 0.0000 0.5000; neighbours 6 O at 2.11–2.30 Å
Si ×4 at 0.6711 0.0000 0.7479; neighbours 4 O at 1.60–1.64 Å
Sn ×8 at 0.5877 0.2735 0.1856; neighbours 4 O at 2.05–2.47 Å, 1 Fe at 2.59 Å
Sn ×2 at 0.0000 0.0000 0.5000; neighbours 6 O at 2.11 Å
Sn ×4 at 0.8311 0.0000 0.1675; neighbours 4 O at 2.13–2.28 Å, 1 Fe at 2.59 Å
O ×8 at 0.7365 0.8051 0.7959; neighbours 1 Si at 1.62 Å, 2 Sn at 2.11–2.28 Å
O ×4 at 0.6540 0.0000 0.1294; neighbours 3 Sn at 2.11–2.14 Å, 1 Mg at 2.21 Å
O ×4 at 0.5465 0.0000 0.8087; neighbours 1 Si at 1.60 Å, 1 Mg at 1.94 Å, 2 Sn at 2.47 Å
O ×8 at 0.4213 0.2680 0.6032; neighbours 2 Sn at 2.05–2.11 Å, 2 Fe at 2.26–2.30 Å
O ×4 at 0.3341 0.0000 0.4211; neighbours 1 Si at 1.64 Å, 3 Fe at 2.11–2.13 Å
O ×4 at 0.1529 0.0000 0.6134; neighbours 2 Sn at 2.12 Å, 2 Fe at 2.35 Å
Volume 396.0 Å³ per formula unit, formation energy -5213 kJ/mol

---

MnTi3Sb2P6O24
Space group P1 (No. 1), 36 atoms in the conventional cell
Cell: a = 8.546 Å, b = 8.550 Å, c = 8.973 Å, α = 118.05 °, β = 90.09 °, γ = 119.96 °
Ti ×1 at 0.8544 0.7104 0.5638; neighbours 6 O at 1.97–2.09 Å
Ti ×1 at 0.6582 0.3129 0.9691; neighbours 6 O at 1.80–2.12 Å
Ti ×1 at 0.3524 0.7048 0.0533; neighbours 6 O at 1.97–2.07 Å
Mn ×1 at 0.1567 0.3201 0.4801; neighbours 6 O at 2.03–2.35 Å
Sb ×1 at 0.0186 0.0411 0.0634; neighbours 3 O at 2.02 Å
Sb ×1 at 0.5262 0.0447 0.5676; neighbours 3 O at 2.04 Å
P ×1 at 0.5375 0.4854 0.7413; neighbours 4 O at 1.50–1.62 Å
P ×1 at 0.2562 0.7970 0.7462; neighbours 4 O at 1.50–1.62 Å
P ×1 at 0.0426 0.7929 0.2489; neighbours 4 O at 1.50–1.57 Å
P ×1 at 0.7513 0.2067 0.2503; neighbours 4 O at 1.49–1.58 Å
P ×1 at 0.4524 0.4947 0.2439; neighbours 4 O at 1.49–1.58 Å
P ×1 at 0.9496 0.2033 0.7414; neighbours 4 O at 1.50–1.63 Å
O ×1 at 0.5037 0.3790 0.0791; neighbours 1 P at 1.55 Å, 1 Ti at 1.81 Å
O ×1 at 0.8783 0.5776 0.0819; neighbours 1 P at 1.56 Å, 1 Ti at 1.81 Å
O ×1 at 0.7038 0.6485 0.7181; neighbours 1 P at 1.52 Å, 1 Ti at 1.97 Å
O ×1 at 0.7006 0.2033 0.0813; neighbours 1 P at 1.56 Å, 1 Ti at 1.80 Å
O ×1 at 0.3653 0.3135 0.5792; neighbours 1 P at 1.50 Å, 1 Mn at 2.03 Å
O ×1 at 0.6095 0.3503 0.7605; neighbours 1 P at 1.62 Å, 1 Sb at 2.05 Å, 1 Ti at 2.12 Å
O ×1 at 0.0748 0.7869 0.7378; neighbours 1 P at 1.51 Å, 1 Ti at 2.05 Å
O ×1 at 0.4130 0.0201 0.7638; neighbours 1 P at 1.62 Å, 1 Sb at 2.06 Å, 1 Ti at 2.11 Å
O ×1 at 0.0107 0.7985 0.4154; neighbours 1 P at 1.50 Å, 1 Ti at 2.02 Å
O ×1 at 0.7444 0.1545 0.7649; neighbours 1 P at 1.63 Å, 1 Sb at 2.04 Å, 1 Ti at 2.10 Å
O ×1 at 0.0250 0.9652 0.2441; neighbours 1 P at 1.57 Å, 1 Sb at 2.02 Å, 1 Mn at 2.34 Å
O ×1 at 0.7887 0.4025 0.4151; neighbours 1 P at 1.49 Å, 1 Ti at 2.06 Å
O ×1 at 0.2588 0.6326 0.5798; neighbours 1 P at 1.50 Å, 1 Mn at 2.03 Å
O ×1 at 0.9546 0.0259 0.7348; neighbours 1 P at 1.51 Å, 1 Ti at 2.04 Å
O ×1 at 0.2302 0.8300 0.2303; neighbours 1 P at 1.50 Å, 1 Ti at 2.07 Å
O ×1 at 0.9361 0.1944 0.5696; neighbours 1 P at 1.51 Å, 1 Mn at 2.04 Å
O ×1 at 0.6009 0.0002 0.2306; neighbours 1 P at 1.50 Å, 1 Ti at 2.07 Å
O ×1 at 0.9421 0.2199 0.2451; neighbours 1 P at 1.58 Å, 1 Sb at 2.02 Å, 1 Mn at 2.29 Å
O ×1 at 0.3899 0.6170 0.2151; neighbours 1 P at 1.50 Å, 1 Ti at 2.01 Å
O ×1 at 0.6107 0.6311 0.4120; neighbours 1 P at 1.49 Å, 1 Ti at 2.09 Å
O ×1 at 0.3229 0.8173 0.9149; neighbours 1 P at 1.52 Å, 1 Ti at 1.97 Å
O ×1 at 0.2760 0.3003 0.2408; neighbours 1 P at 1.58 Å, 1 Sb at 2.02 Å, 1 Mn at 2.35 Å
O ×1 at 0.0984 0.4180 0.9035; neighbours 1 P at 1.50 Å, 1 Ti at 2.03 Å
O ×1 at 0.5052 0.5995 0.9130; neighbours 1 P at 1.50 Å, 1 Ti at 2.05 Å
Volume 476.8 Å³ per formula unit, formation energy -8725 kJ/mol

---

LuMoClO4
Space group P-1 (No. 2), 14 atoms in the conventional cell
Cell: a = 5.867 Å, b = 6.430 Å, c = 6.808 Å, α = 74.07 °, β = 77.79 °, γ = 71.06 °
Lu ×2 at 0.7619 0.8008 0.1259; neighbours 5 O at 2.23–2.33 Å, 2 Cl at 2.66 Å
Mo ×2 at 0.6201 0.6450 0.7321; neighbours 4 O at 1.74–1.81 Å
Cl ×2 at 0.0088 0.0255 0.2322; neighbours 2 Lu at 2.66 Å
O ×2 at 0.0961 0.5175 0.1900; neighbours 1 Mo at 1.76 Å, 1 Lu at 2.23 Å
O ×2 at 0.3495 0.2483 0.5332; neighbours 1 Mo at 1.74 Å, 1 Lu at 2.24 Å
O ×2 at 0.5795 0.5221 0.2024; neighbours 1 Mo at 1.75 Å, 1 Lu at 2.26 Å
O ×2 at 0.4817 0.1317 0.1274; neighbours 1 Mo at 1.81 Å, 2 Lu at 2.23–2.33 Å
Volume 115.7 Å³ per formula unit, formation energy -1785 kJ/mol

---

KW2AsO9
Space group P2_12_12_1 (No. 19), 52 atoms in the conventional cell
Cell: a = 4.964 Å, b = 9.196 Å, c = 16.586 Å
K ×4 at 0.7703 0.5427 0.5933; neighbours 9 O at 2.63–3.44 Å
As ×4 at 0.8449 0.7655 0.7759; neighbours 4 O at 1.66–1.70 Å
W ×4 at 0.8404 0.1348 0.5528; neighbours 6 O at 1.72–2.15 Å
W ×4 at 0.3719 0.9284 0.6642; neighbours 6 O at 1.71–2.15 Å
O ×4 at 0.6206 0.2839 0.5238; neighbours 2 W at 1.82–2.03 Å, 1 K at 2.75 Å
O ×4 at 0.1618 0.0118 0.5878; neighbours 2 W at 1.81–2.04 Å, 1 K at 3.09 Å
O ×4 at 0.6558 0.0700 0.6430; neighbours 2 W at 1.85–1.95 Å
O ×4 at 0.5795 0.8792 0.7664; neighbours 1 As at 1.69 Å, 1 W at 2.03 Å, 1 K at 3.27 Å
O ×4 at 0.0768 0.8112 0.7052; neighbours 1 As at 1.70 Å, 1 W at 1.94 Å, 1 K at 3.44 Å
O ×4 at 0.7452 0.0025 0.4855; neighbours 1 W at 1.72 Å, 2 K at 2.73–2.95 Å
O ×4 at 0.9725 0.7890 0.8675; neighbours 1 As at 1.66 Å, 1 W at 2.15 Å, 1 K at 2.74 Å
O ×4 at 0.7668 0.5935 0.7539; neighbours 1 As at 1.67 Å, 1 W at 2.15 Å, 1 K at 2.70 Å
O ×4 at 0.5197 0.7929 0.6088; neighbours 1 W at 1.71 Å, 1 K at 2.63 Å
Volume 189.3 Å³ per formula unit, formation energy -2595 kJ/mol

---

AlWF5
Space group P4/m (No. 83), 7 atoms in the conventional cell
Cell: a = 5.311 Å, c = 3.478 Å
Al ×1 at 0.0000 0.0000 0.0000; neighbours 6 F at 1.74–1.80 Å
W ×1 at 0.5000 0.5000 0.0000; neighbours 4 F at 2.05 Å
F ×4 at 0.8230 0.2887 0.0000; neighbours 1 Al at 1.80 Å, 1 W at 2.05 Å
F ×1 at 0.0000 0.0000 0.5000; neighbours 2 Al at 1.74 Å
Volume 98.1 Å³ per formula unit, formation energy -1810 kJ/mol

---

MgN6O16
Space group P1 (No. 1), 46 atoms in the conventional cell
Cell: a = 6.346 Å, b = 8.262 Å, c = 13.378 Å, α = 100.28 °, β = 92.93 °, γ = 91.85 °
Mg ×1 at 0.7719 0.1964 0.1604; neighbours 6 O at 2.01–2.46 Å
Mg ×1 at 0.7093 0.7522 0.6838; neighbours 5 O at 2.01–2.15 Å
N ×1 at 0.5209 0.6668 0.9259; neighbours 2 N at 1.27–1.47 Å
N ×1 at 0.0034 0.0796 0.3955; neighbours 2 N at 1.27–1.46 Å
N ×1 at 0.2129 0.2547 0.0655; neighbours 2 N at 1.31–1.39 Å
N ×1 at 0.2452 0.7805 0.5796; neighbours 2 N at 1.31–1.40 Å
N ×1 at 0.2901 0.6720 0.9248; neighbours 2 O at 1.20 Å, 1 N at 1.47 Å
N ×1 at 0.2342 0.0857 0.3968; neighbours 2 O at 1.20 Å, 1 N at 1.46 Å
N ×1 at 0.4088 0.2520 0.1020; neighbours 2 O at 1.25–1.26 Å, 1 N at 1.31 Å
N ×1 at 0.0577 0.7870 0.6161; neighbours 2 O at 1.25 Å, 1 N at 1.31 Å
N ×1 at 0.5788 0.6887 0.8399; neighbours 1 N at 1.27 Å, 2 O at 1.28 Å
N ×1 at 0.9324 0.1169 0.3126; neighbours 1 N at 1.27 Å, 2 O at 1.28 Å
N ×1 at 0.1163 0.3995 0.1053; neighbours 2 O at 1.19–1.26 Å, 1 N at 1.39 Å
N ×1 at 0.3582 0.9318 0.6053; neighbours 2 O at 1.19–1.25 Å, 1 N at 1.40 Å
O ×1 at 0.9318 0.8159 0.0987; neighbours 1 O at 1.20 Å
O ×1 at 0.7187 0.2815 0.5841; neighbours 1 O at 1.21 Å
O ×1 at 0.9303 0.2190 0.8506; neighbours 1 O at 1.21 Å
O ×1 at 0.4525 0.5706 0.3893; neighbours 1 O at 1.21 Å
O ×1 at 0.4031 0.0837 0.8290; neighbours 1 O at 1.21 Å
O ×1 at 0.9575 0.5070 0.3380; neighbours 1 O at 1.21 Å
O ×1 at 0.5570 0.7584 0.2181; neighbours 1 O at 1.21 Å
O ×1 at 0.1503 0.4003 0.6987; neighbours 1 O at 1.21 Å
O ×1 at 0.8490 0.9249 0.0644; neighbours 1 O at 1.20 Å, 1 Mg at 2.46 Å
O ×1 at 0.6722 0.3890 0.6519; neighbours 1 O at 1.21 Å
O ×1 at 0.8837 0.0934 0.8800; neighbours 1 O at 1.21 Å
O ×1 at 0.5497 0.5413 0.4633; neighbours 1 O at 1.21 Å
O ×1 at 0.4394 0.2306 0.8452; neighbours 1 O at 1.21 Å
O ×1 at 0.9526 0.6546 0.3461; neighbours 1 O at 1.21 Å
O ×1 at 0.4498 0.8395 0.1705; neighbours 1 O at 1.21 Å
O ×1 at 0.2087 0.4021 0.6144; neighbours 1 O at 1.21 Å
O ×1 at 0.2200 0.8075 0.9374; neighbours 1 N at 1.20 Å
O ×1 at 0.3210 0.2203 0.4152; neighbours 1 N at 1.20 Å
O ×1 at 0.5121 0.1328 0.0600; neighbours 1 N at 1.26 Å, 1 Mg at 2.07 Å
O ×1 at 0.9348 0.6627 0.5851; neighbours 1 N at 1.26 Å, 1 Mg at 2.06 Å
O ×1 at 0.1986 0.5400 0.9188; neighbours 1 N at 1.21 Å
O ×1 at 0.3116 0.9523 0.3875; neighbours 1 N at 1.21 Å
O ×1 at 0.4965 0.3482 0.1759; neighbours 1 N at 1.25 Å, 1 Mg at 2.18 Å
O ×1 at 0.9941 0.8988 0.6822; neighbours 1 N at 1.25 Å, 1 Mg at 2.15 Å
O ×1 at 0.7758 0.6986 0.8251; neighbours 1 N at 1.28 Å, 1 Mg at 2.04 Å
O ×1 at 0.7328 0.1226 0.2960; neighbours 1 N at 1.28 Å, 1 Mg at 2.04 Å
O ×1 at 0.9196 0.3785 0.1059; neighbours 1 N at 1.26 Å, 1 Mg at 2.01 Å
O ×1 at 0.5527 0.9168 0.6172; neighbours 1 N at 1.25 Å, 1 Mg at 2.01 Å
O ×1 at 0.4535 0.7033 0.7632; neighbours 1 N at 1.29 Å, 1 Mg at 2.05 Å
O ×1 at 0.0454 0.1494 0.2409; neighbours 1 N at 1.29 Å, 1 Mg at 2.08 Å
O ×1 at 0.2057 0.5314 0.1276; neighbours 1 N at 1.19 Å
O ×1 at 0.2793 0.0613 0.6059; neighbours 1 N at 1.19 Å
Volume 344.3 Å³ per formula unit, formation energy -266 kJ/mol

---

CuC4N2O10
Space group P-1 (No. 2), 34 atoms in the conventional cell
Cell: a = 7.483 Å, b = 7.747 Å, c = 9.511 Å, α = 76.06 °, β = 67.78 °, γ = 83.34 °
Cu ×1 at 0.0000 0.0000 0.0000; neighbours 2 O at 1.94 Å
Cu ×1 at 0.5000 0.5000 0.5000; neighbours 4 O at 1.82 Å
C ×2 at 0.8922 0.5016 0.1853; neighbours 2 O at 1.16 Å
C ×2 at 0.6501 0.7670 0.0096; neighbours 2 O at 1.16 Å
C ×2 at 0.2255 0.4553 0.4036; neighbours 2 O at 1.21–1.31 Å, 1 C at 1.53 Å
C ×2 at 0.2936 0.6464 0.3292; neighbours 2 O at 1.21–1.32 Å, 1 C at 1.53 Å
N ×2 at 0.9142 0.0041 0.3125; neighbours 2 O at 1.17–1.22 Å
N ×2 at 0.4822 0.1339 0.2579
O ×2 at 0.8024 0.3782 0.2634; neighbours 1 C at 1.16 Å
O ×2 at 0.8551 0.9612 0.2223; neighbours 1 N at 1.22 Å, 1 Cu at 1.94 Å
O ×2 at 0.9780 0.6255 0.1033; neighbours 1 C at 1.16 Å
O ×2 at 0.6145 0.6218 0.0203; neighbours 1 C at 1.16 Å
O ×2 at 0.3092 0.0884 0.0025; neighbours 1 C at 1.16 Å
O ×2 at 0.3111 0.3713 0.4996; neighbours 1 C at 1.31 Å, 1 Cu at 1.82 Å
O ×2 at 0.4409 0.6805 0.3610; neighbours 1 C at 1.32 Å, 1 Cu at 1.82 Å
O ×2 at 0.2229 0.7525 0.2481; neighbours 1 C at 1.21 Å
O ×2 at 0.1077 0.3892 0.3754; neighbours 1 C at 1.21 Å
O ×2 at 0.8433 0.9955 0.4467; neighbours 1 N at 1.17 Å
Volume 247.6 Å³ per formula unit, formation energy -923 kJ/mol